# Lowest-energy products of mixtures of solids, 0 K (computed, machine-learned potential)

NaBr + Cu: no products of lower energy found
13 Ag2O + 17 MoO2 ⟶ 26 Ag + Mo17O47   -1700 ± 80 kJ/mol
Sb2Te3 + SrTe: no products of lower energy found
LuF3 + RuF4: no products of lower energy found
3 PbO2 + 4 Ce ⟶ 3 Pb + 2 Ce2O3   -2805 ± 20 kJ/mol
TmCl3 + 3 Cs ⟶ Tm + 3 CsCl   -329 ± 13 kJ/mol

---

AlI3 + 3 K ⟶ Al + 3 KI
Formation energies (kcal/mol): AlI3 -72.4; K 0.0; Al 0.0; KI -78.6.
ΔE = 1×(0.0) + 3×(-78.6) − 1×(-72.4) − 3×(0.0) ≈ -163 ± 3 kcal/mol

Nb2O5 + SiO2: no products of lower energy found

SbBr3 + NaBr: no products of lower energy found

Pr2O3 + Np: no products of lower energy found

BiF3 + Ir: no products of lower energy found

2 PbS2 + 2 Ti ⟶ Pb + PbS + Ti2S3
Formation energies (kcal/mol): PbS2 -21.2401; Ti 0.0000; Pb 0.0000; PbS -22.8272; Ti2S3 -182.1530.
ΔE = 1×(0.0000) + 1×(-22.8272) + 1×(-182.1530) − 2×(-21.2401) − 2×(0.0000) ≈ -162 ± 6 kcal/mol

DyCl3 + GeCl4: no products of lower energy found

5 Al2O3 + 3 Tm2O3 ⟶ 2 Tm3Al5O12
Formation energies (kcal/mol): Al2O3 -402.70; Tm2O3 -454.27; Tm3Al5O12 -1714.93.
ΔE = 2×(-1714.93) − 5×(-402.70) − 3×(-454.27) ≈ -54 ± 15 kcal/mol

2 RuO2 + 3 Mn ⟶ 2 Ru + Mn3O4
Formation energies (kcal/mol): RuO2 -74.2; Mn 0.0; Ru 0.0; Mn3O4 -338.7.
ΔE = 2×(0.0) + 1×(-338.7) − 2×(-74.2) − 3×(0.0) ≈ -190 ± 4 kcal/mol

ErF3 + 3 Li ⟶ Er + 3 LiF
Formation energies (kcal/mol): ErF3 -408; Li 0; Er 0; LiF -148.
ΔE = 1×(0) + 3×(-148) − 1×(-408) − 3×(0) = -36 ± 3 kcal/mol

---

3 HfO2 + 10 Al → 3 HfAl2 + 2 Al2O3
Formation energies (eV): HfO2 -11.631; Al 0.000; HfAl2 -1.455; Al2O3 -17.463.
ΔE = 3×(-1.455) + 2×(-17.463) − 3×(-11.631) − 10×(0.000) ≈ -4.40 ± 0.4 eV

V2O5 + Tb2O3 → 2 TbVO4
Formation energies (eV): V2O5 -16.271; Tb2O3 -19.273; TbVO4 -19.146.
ΔE = 2×(-19.146) − 1×(-16.271) − 1×(-19.273) ≈ -2.75 ± 0.2 eV

5 P2S3 + 3 Sm2S3 → 4 P + 6 SmPS4
Formation energies (eV): P2S3 -1.05; Sm2S3 -11.94; P 0.00; SmPS4 -7.50.
ΔE = 4×(0.00) + 6×(-7.50) − 5×(-1.05) − 3×(-11.94) = -3.93 ± 1.4 eV

CuBr2 + Ag → AgBr + CuBr
Formation energies (eV): CuBr2 -1.29; Ag 0.00; AgBr -0.97; CuBr -1.02.
ΔE = 1×(-0.97) + 1×(-1.02) − 1×(-1.29) − 1×(0.00) = -0.70 ± 0.08 eV

TiTe2 + Hg: no products of lower energy found

WBr6 + 6 Hg → W + 3 Hg2Br2
Formation energies (eV): WBr6 -3.08014; Hg 0.00000; W 0.00000; Hg2Br2 -1.97496.
ΔE = 1×(0.00000) + 3×(-1.97496) − 1×(-3.08014) − 6×(0.00000) ≈ -2.84 ± 0.3 eV

TlI + Hg: no products of lower energy found

FeCl2 + DyCl3: no products of lower energy found

---

La2S3 + TcS2: no products of lower energy found

HfS2 + GeS2: no products of lower energy found

---

Nb2O5 + 3 La2O3 → 2 La3NbO7   -328 ± 40 kJ/mol
EuN + Gd → Eu + GdN   -100 ± 20 kJ/mol
MoSe2 + PbSe: no products of lower energy found
NbCl5 + CaCl2: no products of lower energy found

---

ScBr3 + PBr3: no products of lower energy found
CeF3 + 3 Li = Ce + 3 LiF   -36 ± 3 kcal/mol
3 OsS2 + 4 Al = 3 Os + 2 Al2S3   -205 ± 10 kcal/mol